Cs2InAuG6, G = Cl, Br and I, space group Fm-3m (No. 225) (computed, ±0.03 eV per atom)

| compound | a (Å) | shortest distance from G (Å) | energy of formation (eV per formula unit) |
| --- | --- | --- | --- |
| Cs2InAuCl6 | 10.386 | 2.51 | -15.09 |
| Cs2InAuBr6 | 10.880 | 2.67 | -12.14 |
| Cs2InAuI6 | 11.646 | 2.91 | -9.15 |

Crystal structure (±0.03 eV/atom)

### CsAuSe
Space group Cmcm (No. 63), 12 atoms in the conventional cell
Cell: a = 7.065 Å, b = 8.608 Å, c = 6.786 Å
Cs ×4 at 0.5000 0.8720 0.2500; neighbours 5 Se at 3.59–3.70 Å
Au ×4 at 0.5000 0.5000 0.0000; neighbours 2 Se at 2.42 Å
Se ×4 at 0.5000 0.2992 0.2500; neighbours 2 Au at 2.42 Å, 5 Cs at 3.59–3.70 Å
Volume 103.2 Å³ per formula unit, formation energy -0.811 eV/atom

CsRb2AuE6, E = F, Cl and Br, space group Fm-3m (No. 225)

compound    a (Å)   volume per formula unit (Å³)  E–Au distance (Å)  formation energy (eV/atom)
CsRb2AuF6   9.589   220.4                         2.08               −2.080
CsRb2AuCl6  11.176  349.0                         2.45               −1.324
CsRb2AuBr6  11.686  399.0                         2.59               −1.054

Cs2EAuCl6, E = Li, K and Rb, space group Fm-3m (No. 225)

compound    a (Å)   volume per formula unit (Å³)  E–Cl distance (Å)  energy of formation (eV/atom)
Cs2LiAuCl6  10.095  257.2                         2.57               -1.416
Cs2KAuCl6   10.747  310.3                         2.92               -1.443
Cs2RbAuCl6  10.942  327.5                         3.02               -1.426

Crystal structures (±5 kJ/mol per atom)

### CsKAu2
Space group Fm-3m (No. 225), 16 atoms in the conventional cell
Cell: a = 8.181 Å
Cs ×4 at 0.0000 0.0000 0.0000
K ×4 at 0.5000 0.5000 0.5000
Au ×8 at 0.7500 0.2500 0.7500
Volume 136.9 Å³ per formula unit, formation energy -46 kJ/mol

---

### Cs7LiAu5O2
Space group P1 (No. 1), 15 atoms in the conventional cell
Cell: a = 6.087 Å, b = 9.504 Å, c = 10.025 Å, α = 117.74 °, β = 101.79 °, γ = 91.14 °
Cs ×1 at 0.2746 0.9750 0.3778
Cs ×1 at 0.3925 0.7685 0.9526
Cs ×1 at 0.1783 0.3941 0.3455
Cs ×1 at 0.8593 0.0541 0.6744
Cs ×1 at 0.8038 0.6103 0.6642
Cs ×1 at 0.4890 0.2163 0.0087
Cs ×1 at 0.9839 0.4901 0.0023
Li ×1 at 0.8110 0.8655 0.1884
Au ×1 at 0.3662 0.3541 0.7132
Au ×1 at 0.7281 0.1608 0.3509
Au ×1 at 0.9600 0.0041 0.0232
Au ×1 at 0.6522 0.6773 0.2913
Au ×1 at 0.3238 0.8166 0.6284
O ×1 at 0.9400 0.7934 0.0282
O ×1 at 0.9874 0.2073 0.0134
Volume 498.1 Å³ per formula unit, formation energy -807 kJ/mol

---

### CsAuO
Space group I4/mmm (No. 139), 24 atoms in the conventional cell
Cell: a = 10.090 Å, c = 6.119 Å
Cs ×8 at 0.7995 0.5000 0.0000
Au ×8 at 0.6462 0.3538 0.5000
O ×8 at 0.7833 0.5000 0.5000
Volume 77.9 Å³ per formula unit, formation energy -261 kJ/mol

---

### CsAuO2
Space group Cmcm (No. 63), 16 atoms in the conventional cell
Cell: a = 4.937 Å, b = 12.675 Å, c = 6.006 Å
Cs ×4 at 0.0000 0.6971 0.2500
Au ×4 at 0.5000 0.5023 0.7500
O ×8 at 0.0000 0.8957 0.9955
Volume 94.0 Å³ per formula unit, formation energy -336 kJ/mol

Polymorphs of CuAu (±0.3 kcal/mol)

a) Imma, 28.4 Å³ per formula unit, energy above the lowest 0.2 kcal/mol
   Cu: 4 Cu at 2.61–2.85 Å, 8 Au at 2.65–2.81 Å
   Au: 8 Cu at 2.65–2.81 Å, 4 Au at 2.76–2.81 Å
b) P4/mmm, 28.4 Å³ per formula unit, energy above the lowest 0.0 kcal/mol
   Cu: 8 Au at 2.68 Å, 4 Cu at 2.80 Å
   Au: 8 Cu at 2.68 Å, 4 Au at 2.80 Å
c) R-3m, 29.0 Å³ per formula unit, energy above the lowest 3.3 kcal/mol
   Cu: 6 Au at 2.67 Å, 6 Cu at 2.80 Å
   Au: 6 Cu at 2.67 Å, 6 Au at 2.80 Å

Crystal structures (±0.07 eV per atom)

### TiCu2Au
Space group Fm-3m (No. 225), 16 atoms in the conventional cell
Cell: a = 6.056 Å
Ti ×4 at 0.0000 0.0000 0.5000; neighbours 8 Cu at 2.62 Å, 6 Au at 3.03 Å
Cu ×8 at 0.7500 0.7500 0.2500; neighbours 4 Au at 2.62 Å, 4 Ti at 2.62 Å, 6 Cu at 3.03 Å
Au ×4 at 0.0000 0.0000 0.0000; neighbours 8 Cu at 2.62 Å, 6 Ti at 3.03 Å
Volume 55.5 Å³ per formula unit, formation energy −0.77 eV per formula unit

---

### UCu4Au
Space group F-43m (No. 216), 24 atoms in the conventional cell
Cell: a = 7.095 Å
U ×4 at 0.5000 0.5000 0.0000; neighbours 12 Cu at 2.94 Å, 4 Au at 3.07 Å
Cu ×16 at 0.8761 0.3761 0.1239; neighbours 6 Cu at 2.49–2.53 Å, 3 Au at 2.94 Å, 3 U at 2.94 Å
Au ×4 at 0.7500 0.2500 0.7500; neighbours 12 Cu at 2.94 Å, 4 U at 3.07 Å
Volume 89.3 Å³ per formula unit, formation energy −0.93 eV per formula unit

---

### Y2CuAu
Space group Fm-3m (No. 225), 16 atoms in the conventional cell
Cell: a = 7.022 Å
Y ×8 at 0.2500 0.2500 0.7500; neighbours 4 Au at 3.04 Å, 4 Cu at 3.04 Å, 6 Y at 3.51 Å
Cu ×4 at 0.5000 0.0000 0.5000; neighbours 8 Y at 3.04 Å
Au ×4 at 0.0000 0.5000 0.0000; neighbours 8 Y at 3.04 Å
Volume 86.6 Å³ per formula unit, formation energy −2.17 eV per formula unit

Crystal structures (±0.05 eV/atom)

CuAu2In
Space group I4/mmm (No. 139), 8 atoms in the conventional cell
Cell: a = 4.196 Å, c = 7.423 Å
In ×2; neighbours 8 Au at 2.80 Å, 4 Cu at 2.97 Å
Cu ×2; neighbours 8 Au at 2.80 Å, 4 In at 2.97 Å
Au ×4; neighbours 4 In at 2.80 Å, 4 Cu at 2.80 Å, 4 Au at 2.97 Å
Volume 65.3 Å³ per formula unit, formation energy -0.154 eV/atom
Same arrangement of atoms: MnPt2Zn, Li2PtPb, MgCrPt2, VRh2Sn

LiCuAuO2
Space group Cm (No. 8), 10 atoms in the conventional cell
Cell: a = 4.981 Å, b = 3.668 Å, c = 6.612 Å, β = 110.32 °
Li ×2; neighbours 4 O at 1.88–2.18 Å
Cu ×2; neighbours 4 O at 1.95–2.03 Å
Au ×2; neighbours 2 O at 2.02–2.05 Å
O ×2; neighbours 3 Cu at 1.95–2.03 Å, 1 Au at 2.05 Å, 1 Li at 2.18 Å
O ×2; neighbours 3 Li at 1.88–1.93 Å, 1 Cu at 1.97 Å, 1 Au at 2.02 Å
Volume 56.6 Å³ per formula unit, formation energy -0.833 eV/atom

Lu2CuAu
Space group Fm-3m (No. 225), 16 atoms in the conventional cell
Cell: a = 6.869 Å
Lu ×8; neighbours 4 Au at 2.97 Å, 4 Cu at 2.97 Å, 6 Lu at 3.43 Å
Cu ×4; neighbours 8 Lu at 2.97 Å
Au ×4; neighbours 8 Lu at 2.97 Å
Volume 81.0 Å³ per formula unit, formation energy -0.568 eV/atom
Same arrangement of atoms: LiYb2Pd, Tm2RhZn, Tm2AgZn, Pm2PdGe

MgCuAu2
Space group I-4m2 (No. 119), 8 atoms in the conventional cell
Cell: a = 3.881 Å, c = 8.214 Å
Mg ×2; neighbours 8 Au at 2.74–2.83 Å, 4 Cu at 2.83 Å
Cu ×2; neighbours 8 Au at 2.74–2.83 Å, 4 Mg at 2.83 Å
Au ×2; neighbours 4 Mg at 2.74 Å, 4 Au at 2.83 Å, 4 Cu at 2.83 Å
Au ×2; neighbours 4 Cu at 2.74 Å, 4 Au at 2.83 Å, 4 Mg at 2.83 Å
Volume 61.9 Å³ per formula unit, formation energy -0.327 eV/atom
Same arrangement of atoms: AgAu2Ge, MnPd2Tl, NaPdCd2, Ni2AlGa

R2LiAuF6, R = Na, K and Cs, space group Fm-3m (No. 225) (±0.7 kcal/mol per atom)

compound,a (Å),R–F distance (Å),formation energy from the elements (kcal/mol)
Na2LiAuF6,8.016,2.83,-477
K2LiAuF6,8.175,2.89,-512
Cs2LiAuF6,8.611,3.04,-509

Bond lengths by coordination number

bond: Au(I)–F
neighbours: 6
average length, median (Å): 2.39
average length, middle 80% (Å): 2.38–2.41
crystals: 4
example: K2GaAuF6